# Relaxed crystal structure (computed, machine-learned potential, ±0.03 eV per atom)

VPO7
Space group P2_1/c (No. 14), 36 atoms in the conventional cell
Cell: a = 5.067 Å, b = 8.788 Å, c = 10.650 Å, β = 90.22 °
V ×4 at 0.1670 0.3758 0.3474
P ×4 at 0.2858 0.3814 0.6439
O ×4 at 0.3153 0.3480 0.5019
O ×4 at 0.3004 0.2258 0.7118
O ×4 at 0.9964 0.4400 0.6634
O ×4 at 0.4881 0.4886 0.6899
O ×4 at 0.7470 0.5088 0.0539
O ×4 at 0.9101 0.2228 0.8651
O ×4 at 0.2169 0.8791 0.4130
Volume 118.6 Å³ per formula unit, formation energy -16.39 eV per formula unit